Crystal structures (computed, from a machine-learned potential, ±1.2 kcal/mol per atom)

CaBi2O5
Space group Pmmn (No. 59), 16 atoms in the conventional cell, origin choice 2
Cell: a = 3.966 Å, b = 12.388 Å, c = 5.094 Å
Ca ×2 at 0.7500 0.2500 0.2385; neighbours 8 O at 2.49–2.64 Å
Bi ×4 at 0.2500 0.4082 0.7934; neighbours 5 O at 2.02–2.59 Å
O ×2 at 0.7500 0.7500 0.0555; neighbours 2 Bi at 2.11 Å, 2 Ca at 2.49 Å
O ×4 at 0.7500 0.4120 0.9482; neighbours 3 Bi at 2.13–2.59 Å, 1 Ca at 2.49 Å
O ×4 at 0.2500 0.1280 0.4065; neighbours 1 Bi at 2.02 Å, 2 Ca at 2.64 Å
Volume 125.2 Å³ per formula unit, formation energy -258 kcal/mol

---

TbPt2Si
Space group Pnma (No. 62), 16 atoms in the conventional cell
Cell: a = 7.327 Å, b = 6.893 Å, c = 5.435 Å
Tb ×4 at 0.9715 0.2500 0.6334; neighbours 5 Si at 2.92–3.73 Å, 10 Pt at 2.97–3.42 Å, 4 Tb at 3.76–3.88 Å
Si ×4 at 0.6207 0.2500 0.3643; neighbours 6 Pt at 2.46–2.60 Å, 5 Tb at 2.92–3.73 Å
Pt ×8 at 0.8210 0.0513 0.0930; neighbours 3 Si at 2.46–2.60 Å, 4 Pt at 2.74–2.99 Å, 5 Tb at 2.97–3.42 Å
Volume 68.6 Å³ per formula unit, formation energy -107 kcal/mol


Crystal structure (±0.03 eV/atom)

Li4Fe3OF11
Space group P1 (No. 1), 19 atoms in the conventional cell
Cell: a = 5.550 Å, b = 5.796 Å, c = 6.355 Å, α = 98.74 °, β = 99.69 °, γ = 96.62 °
Li ×1 at 0.1252 0.3268 0.5388; neighbours 5 F at 1.83–2.36 Å
Li ×1 at 0.5858 0.1240 0.3152; neighbours 5 F at 1.88–2.12 Å
Li ×1 at 0.8390 0.6174 0.3855; neighbours 5 F at 1.79–2.32 Å
Li ×1 at 0.3244 0.6083 0.1687; neighbours 5 F at 1.92–2.25 Å
Fe ×1 at 0.7065 0.3872 0.8784; neighbours 1 O at 1.89 Å, 5 F at 1.91–2.11 Å
Fe ×1 at 0.9950 0.0098 0.0149; neighbours 5 F at 1.90–1.96 Å, 1 O at 1.95 Å
Fe ×1 at 0.4164 0.8640 0.6539; neighbours 1 O at 1.89 Å, 5 F at 1.90–2.04 Å
O ×1 at 0.6742 0.0561 0.8625; neighbours 3 Fe at 1.89–1.95 Å
F ×1 at 0.0750 0.3406 0.9915; neighbours 2 Fe at 1.95–2.11 Å, 1 Li at 2.01 Å
F ×1 at 0.3864 0.1592 0.5442; neighbours 2 Li at 1.83–1.97 Å, 1 Fe at 1.96 Å
F ×1 at 0.4421 0.5780 0.7919; neighbours 2 Fe at 1.99 Å, 1 Li at 2.36 Å
F ×1 at 0.9263 0.1234 0.2926; neighbours 2 Li at 1.90–1.92 Å, 1 Fe at 1.90 Å
F ×1 at 0.8296 0.4256 0.6213; neighbours 1 Fe at 1.91 Å, 2 Li at 1.93–2.00 Å
F ×1 at 0.1817 0.6183 0.4242; neighbours 3 Li at 1.88–1.95 Å, 1 Fe at 2.04 Å
F ×1 at 0.1057 0.9178 0.7416; neighbours 2 Fe at 1.94 Å
F ×1 at 0.5844 0.4032 0.1574; neighbours 3 Li at 1.98–2.03 Å, 1 Fe at 1.99 Å
F ×1 at 0.6194 0.8102 0.4439; neighbours 3 Li at 1.79–2.25 Å, 1 Fe at 1.90 Å
F ×1 at 0.8710 0.6968 0.0434; neighbours 2 Fe at 1.91–1.97 Å, 1 Li at 2.32 Å
F ×1 at 0.3118 0.9332 0.1301; neighbours 2 Li at 1.88–1.94 Å, 1 Fe at 1.92 Å
Volume 197.1 Å³ per formula unit, formation energy −2.741 eV/atom